# Crystal structure (computed, ±5 kJ/mol per atom)

### Ta2Ni3Ga
Space group P6_3/mmc (No. 194), 12 atoms in the conventional cell
Cell: a = 4.875 Å, c = 7.726 Å
Ta ×4 at 0.6667 0.3333 0.9434
Ga ×2 at 0.0000 0.0000 0.0000
Ni ×6 at 0.1717 0.3434 0.7500
Volume 79.5 Å³ per formula unit, formation energy −210 kJ/mol